LiMnP2O7 polymorphs (calculated, ±7 meV/atom)

a) P2_1/c, 131.8 Å³ per formula unit, energy above the lowest 34 meV/atom
   Li: 4 O at 1.95–2.05 Å
   Mn: 6 O at 1.88–2.70 Å
   P: 4 O at 1.49–1.59 Å
   O: 1 to 2 P at 1.49–1.59 Å, 0 to 1 Mn at 1.88–2.70 Å, 0 to 1 Li at 1.95–2.05 Å
b) P2_1/c, 123.4 Å³ per formula unit, energy above the lowest 25 meV/atom
   Li: 5 O at 1.97–2.40 Å
   Mn: 6 O at 1.86–2.33 Å
   P: 4 O at 1.50–1.61 Å
   O: 1 to 2 P at 1.50–1.61 Å, 0 to 1 Mn at 1.86–2.33 Å, 0 to 1 Li at 1.97–2.40 Å
c) C2, 114.5 Å³ per formula unit, energy above the lowest 0 meV/atom
   Li: 4 O at 1.97–2.05 Å
   Mn: 6 O at 1.88–2.20 Å
   P: 4 O at 1.50–1.59 Å
   O: 1 to 2 P at 1.50–1.59 Å, 0 to 1 Li at 1.97–2.05 Å, 0 to 1 Mn at 1.88–2.20 Å
d) P1, 121.7 Å³ per formula unit, energy above the lowest 71 meV/atom
   Li: 4 to 5 O at 1.77–2.48 Å
   Mn: 5 to 6 O at 1.87–2.63 Å
   P: 4 O at 1.46–1.61 Å
   O: 1 to 2 P at 1.46–1.61 Å, 0 to 2 Li at 1.77–2.48 Å, 0 to 2 Mn at 1.87–2.63 Å